Relaxed crystal structures (computed, ±6 kJ/mol per atom)

### Cs2Ni2Mo3O12
Space group P2_13 (No. 198), 76 atoms in the conventional cell
Cell: a = 10.711 Å
Cs ×4 at 0.9296 0.4296 0.0704; neighbours 15 O at 3.15–3.88 Å
Cs ×4 at 0.7084 0.2084 0.2916; neighbours 15 O at 3.10–4.06 Å
Ni ×4 at 0.4124 0.9124 0.5876; neighbours 6 O at 2.03–2.05 Å
Ni ×4 at 0.1375 0.6375 0.8625; neighbours 6 O at 2.04 Å
Mo ×12 at 0.7228 0.8732 0.4473; neighbours 4 O at 1.76 Å
O ×12 at 0.5666 0.8541 0.4935; neighbours 1 Mo at 1.76 Å, 1 Ni at 2.03 Å, 2 Cs at 3.15–4.06 Å
O ×12 at 0.7981 0.9882 0.5380; neighbours 1 Mo at 1.76 Å, 1 Ni at 2.04 Å, 3 Cs at 3.20–3.67 Å
O ×12 at 0.7361 0.9207 0.2895; neighbours 1 Mo at 1.77 Å, 1 Ni at 2.04 Å, 2 Cs at 3.10–3.88 Å
O ×12 at 0.8020 0.7309 0.4750; neighbours 1 Mo at 1.77 Å, 1 Ni at 2.05 Å, 3 Cs at 3.19–3.61 Å
Volume 307.2 Å³ per formula unit, formation energy -3601 kJ/mol

---

### Mg3Si4
Space group Cm (No. 8), 28 atoms in the conventional cell
Cell: a = 16.984 Å, b = 4.182 Å, c = 8.158 Å, β = 108.12 °
Mg ×2 at 0.2130 0.5000 0.6724; neighbours 4 Si at 2.73–2.80 Å, 7 Mg at 3.15–3.46 Å
Mg ×2 at 0.3786 0.0000 0.8625; neighbours 4 Si at 2.61–2.78 Å, 6 Mg at 3.17–3.46 Å
Mg ×2 at 0.0282 0.5000 0.6763; neighbours 3 Si at 2.60–2.68 Å, 6 Mg at 3.04–3.34 Å
Mg ×2 at 0.0818 0.0000 0.4097; neighbours 7 Si at 2.75–2.97 Å, 5 Mg at 3.28–3.34 Å
Mg ×2 at 0.2794 0.0000 0.4436; neighbours 8 Si at 2.84–3.11 Å, 4 Mg at 3.23–3.31 Å
Mg ×2 at 0.0259 0.0000 0.9458; neighbours 4 Si at 2.64–2.91 Å, 4 Mg at 3.04–3.17 Å
Si ×2 at 0.3877 0.5000 0.3711; neighbours 4 Si at 2.38–2.41 Å, 2 Mg at 2.96 Å
Si ×2 at 0.4530 0.0000 0.3454; neighbours 3 Si at 2.33–2.41 Å, 3 Mg at 2.60–2.95 Å
Si ×2 at 0.1317 0.0000 0.7637; neighbours 1 Si at 2.38 Å, 6 Mg at 2.66–2.75 Å
Si ×2 at 0.1642 0.5000 0.3113; neighbours 2 Si at 2.34–2.36 Å, 5 Mg at 2.77–2.84 Å
Si ×2 at 0.3743 0.5000 0.6550; neighbours 1 Si at 2.40 Å, 6 Mg at 2.68–2.91 Å
Si ×2 at 0.2573 0.5000 0.1512; neighbours 4 Si at 2.34–2.44 Å, 2 Mg at 3.11 Å
Si ×2 at 0.2576 0.0000 0.9969; neighbours 3 Si at 2.38–2.44 Å, 1 Mg at 2.61 Å
Si ×2 at 0.0235 0.5000 0.1414; neighbours 2 Si at 2.33–2.36 Å, 5 Mg at 2.64–2.97 Å
Volume 137.7 Å³ per formula unit, formation energy 45 kJ/mol

---

### CaAcHg2
Space group Fm-3m (No. 225), 16 atoms in the conventional cell
Cell: a = 7.750 Å
Ca ×4 at 0.5000 0.0000 0.5000; neighbours 8 Hg at 3.36 Å, 6 Ac at 3.87 Å
Ac ×4 at 0.5000 0.0000 0.0000; neighbours 8 Hg at 3.36 Å, 6 Ca at 3.87 Å
Hg ×8 at 0.7500 0.7500 0.2500; neighbours 4 Ac at 3.36 Å, 4 Ca at 3.36 Å
Volume 116.4 Å³ per formula unit, formation energy -240 kJ/mol

---

### ZnMn2O4
Space group P-1 (No. 2), 28 atoms in the conventional cell
Cell: a = 5.122 Å, b = 6.012 Å, c = 10.644 Å, α = 99.94 °, β = 101.73 °, γ = 91.97 °
Mn ×2 at 0.0112 0.2663 0.0366; neighbours 6 O at 1.88–2.65 Å
Mn ×2 at 0.0189 0.2483 0.5042; neighbours 6 O at 1.93–2.23 Å
Mn ×1 at 0.5000 0.5000 0.0000; neighbours 6 O at 1.94–2.22 Å
Mn ×1 at 0.5000 0.0000 0.5000; neighbours 6 O at 1.92–2.21 Å
Mn ×1 at 0.5000 0.0000 0.0000; neighbours 6 O at 1.92–2.18 Å
Mn ×1 at 0.5000 0.5000 0.5000; neighbours 6 O at 1.92–2.30 Å
Zn ×2 at 0.3499 0.7816 0.7392; neighbours 4 O at 1.93–2.07 Å
Zn ×2 at 0.0248 0.8442 0.2423; neighbours 4 O at 1.97–2.15 Å
O ×2 at 0.3785 0.2500 0.1116; neighbours 3 Mn at 1.90–2.22 Å, 1 Zn at 1.93 Å
O ×2 at 0.3097 0.2180 0.4117; neighbours 3 Mn at 1.92–1.94 Å
O ×2 at 0.6546 0.2278 0.9248; neighbours 3 Mn at 1.92–1.96 Å
O ×2 at 0.7471 0.2485 0.6061; neighbours 3 Mn at 1.93–2.30 Å, 1 Zn at 1.97 Å
O ×2 at 0.1358 0.4102 0.9045; neighbours 3 Mn at 1.94–2.15 Å, 1 Zn at 2.01 Å
O ×2 at 0.1961 0.9949 0.6200; neighbours 3 Mn at 1.93–2.22 Å, 2 Zn at 2.03–2.15 Å
O ×2 at 0.8862 0.0743 0.1366; neighbours 3 Mn at 1.88–2.65 Å, 2 Zn at 1.99–2.07 Å
O ×2 at 0.7703 0.4822 0.3984; neighbours 3 Mn at 1.92–2.23 Å, 1 Zn at 1.95 Å
Volume 78.8 Å³ per formula unit, formation energy -1276 kJ/mol

---

### NiCr11S16
Space group C2/m (No. 12), 56 atoms in the conventional cell
Cell: a = 12.536 Å, b = 3.428 Å, c = 21.236 Å, β = 94.48 °
Cr ×4 at 0.4419 0.0000 0.1778; neighbours 6 S at 2.34–2.48 Å
Cr ×4 at 0.1906 0.5000 0.4299; neighbours 6 S at 2.35–2.46 Å
Cr ×4 at 0.4402 0.5000 0.6815; neighbours 6 S at 2.35–2.46 Å
Cr ×4 at 0.1906 0.0000 0.9326; neighbours 6 S at 2.36–2.44 Å
Cr ×4 at 0.2509 0.0000 0.2488; neighbours 6 S at 2.40–2.45 Å
Cr ×2 at 0.0000 0.5000 0.5000; neighbours 6 S at 2.43–2.46 Å
Ni ×2 at 0.5000 0.5000 0.0000; neighbours 6 S at 2.37–2.45 Å
S ×4 at 0.4911 0.5000 0.1111; neighbours 3 Cr at 2.34–2.39 Å, 1 Ni at 2.37 Å
S ×4 at 0.2406 0.0000 0.3622; neighbours 4 Cr at 2.35–2.42 Å
S ×4 at 0.4900 0.0000 0.6139; neighbours 4 Cr at 2.35–2.43 Å
S ×4 at 0.2392 0.5000 0.8638; neighbours 4 Cr at 2.36–2.40 Å
S ×4 at 0.1102 0.5000 0.2431; neighbours 5 Cr at 2.43–2.46 Å
S ×4 at 0.3586 0.5000 0.4947; neighbours 5 Cr at 2.42–2.46 Å
S ×4 at 0.1088 0.0000 0.7455; neighbours 5 Cr at 2.42–2.48 Å
S ×4 at 0.3604 0.0000 0.9940; neighbours 3 Cr at 2.41–2.44 Å, 2 Ni at 2.45 Å
Volume 454.8 Å³ per formula unit, formation energy -2352 kJ/mol

---

### EuPt2
Space group Fd-3m (No. 227), 24 atoms in the conventional cell, origin choice 2
Cell: a = 7.706 Å
Eu ×8 at 0.1250 0.6250 0.6250; neighbours 12 Pt at 3.19 Å, 4 Eu at 3.34 Å
Pt ×16 at 0.2500 0.5000 0.2500; neighbours 6 Pt at 2.72 Å, 6 Eu at 3.19 Å
Volume 57.2 Å³ per formula unit, formation energy -256 kJ/mol


Relaxed crystal structure (±3 kJ/mol per atom)

Cs2Mo3O10
Space group C2/c (No. 15), 60 atoms in the conventional cell
Cell: a = 14.382 Å, b = 8.338 Å, c = 9.422 Å, β = 97.34 °
Cs ×8 at 0.6801 0.9242 0.6608; neighbours 10 O at 3.05–3.56 Å
Mo ×4 at 0.5000 0.2278 0.7500; neighbours 6 O at 1.71–2.20 Å
Mo ×8 at 0.8941 0.9318 0.9742; neighbours 5 O at 1.71–2.05 Å
O ×8 at 0.4522 0.0986 0.6192; neighbours 1 Mo at 1.71 Å, 3 Cs at 3.05–3.56 Å
O ×8 at 0.3809 0.2872 0.8152; neighbours 2 Mo at 1.91–1.96 Å, 2 Cs at 3.17–3.27 Å
O ×8 at 0.5231 0.4282 0.9030; neighbours 3 Mo at 1.94–2.20 Å
O ×8 at 0.3569 0.3126 0.1036; neighbours 1 Mo at 1.71 Å, 2 Cs at 3.07–3.45 Å
O ×8 at 0.8062 0.0667 0.9199; neighbours 1 Mo at 1.72 Å, 3 Cs at 3.08 Å
Volume 280.1 Å³ per formula unit, formation energy -3100 kJ/mol